Relaxed crystal structure (computed, ±0.7 kcal/mol per atom)

### Ba5Ru2O11
Space group C2/c (No. 15), 72 atoms in the conventional cell
Cell: a = 5.938 Å, b = 10.220 Å, c = 18.004 Å, β = 90.84 °
Ba ×8 at 0.4945 0.1654 0.5156; neighbours 9 O at 2.58–3.15 Å
Ba ×4 at 0.5000 0.1650 0.7500; neighbours 12 O at 2.91–3.13 Å
Ba ×8 at 0.0010 0.9997 0.6389; neighbours 11 O at 2.60–3.04 Å
Ru ×8 at 0.5047 0.1673 0.1735; neighbours 6 O at 1.87–2.06 Å
O ×8 at 0.8902 0.0368 0.0001; neighbours 1 O at 1.51 Å, 5 Ba at 2.60–3.15 Å
O ×8 at 0.4917 0.0095 0.3796; neighbours 1 Ru at 1.87 Å, 5 Ba at 2.60–3.04 Å
O ×8 at 0.7225 0.0945 0.2522; neighbours 2 Ru at 2.05 Å, 4 Ba at 2.71–2.96 Å
O ×8 at 0.7232 0.2438 0.3871; neighbours 1 Ru at 1.89 Å, 5 Ba at 2.58–3.13 Å
O ×8 at 0.7420 0.2448 0.1216; neighbours 1 Ru at 1.88 Å, 5 Ba at 2.61–3.00 Å
O ×4 at 0.5000 0.3168 0.2500; neighbours 2 Ru at 2.06 Å, 4 Ba at 2.74–2.97 Å
Volume 273.1 Å³ per formula unit, formation energy -934 kcal/mol